# Relaxed crystal structures (computed, ±5 kJ/mol per atom)

Li7Mn5O12
Space group P-1 (No. 2), 24 atoms in the conventional cell
Cell: a = 4.971 Å, b = 6.309 Å, c = 6.831 Å, α = 83.99 °, β = 79.02 °, γ = 83.08 °
Li ×1 at 0.0000 0.0000 0.5000; neighbours 6 O at 2.00–2.19 Å
Li ×2 at 0.2484 0.5876 0.4177; neighbours 6 O at 2.01–2.17 Å
Li ×2 at 0.2237 0.2490 0.7225; neighbours 5 O at 1.93–2.14 Å
Li ×2 at 0.2399 0.9196 0.0705; neighbours 5 O at 2.06 Å
Mn ×2 at 0.9958 0.6722 0.8202; neighbours 6 O at 1.89–2.30 Å, 1 Mn at 2.81 Å
Mn ×1 at 0.5000 0.5000 0.0000; neighbours 6 O at 1.91–2.21 Å
Mn ×2 at 0.5001 0.8354 0.6545; neighbours 6 O at 1.85–2.00 Å, 2 Mn at 2.80 Å
O ×2 at 0.3605 0.5602 0.7081; neighbours 3 Mn at 1.91–2.21 Å, 3 Li at 2.12–2.15 Å
O ×2 at 0.3833 0.2125 0.0783; neighbours 3 Mn at 1.96–2.00 Å, 2 Li at 2.07 Å
O ×2 at 0.8474 0.7157 0.5474; neighbours 2 Mn at 1.85–2.11 Å, 4 Li at 1.93–2.12 Å
O ×2 at 0.8611 0.3918 0.8769; neighbours 3 Mn at 1.91–2.30 Å, 3 Li at 2.06–2.17 Å
O ×2 at 0.3978 0.8826 0.3988; neighbours 2 Mn at 1.89 Å, 3 Li at 2.02–2.07 Å
O ×2 at 0.8645 0.0583 0.2108; neighbours 2 Mn at 1.89–1.94 Å, 4 Li at 2.03–2.19 Å
Volume 208.1 Å³ per formula unit, formation energy -5049 kJ/mol

---

Na2Al2H4Si3O12
Space group P1 (No. 1), 46 atoms in the conventional cell
Cell: a = 8.010 Å, b = 8.298 Å, c = 9.096 Å, α = 107.16 °, β = 100.73 °, γ = 95.99 °
Na ×1 at 0.0059 0.7478 0.3001; neighbours 6 O at 2.28–2.67 Å
Na ×1 at 0.5890 0.2051 0.5825; neighbours 6 O at 2.30–2.89 Å, 1 H at 2.46 Å
Na ×1 at 0.2340 0.9638 0.6724; neighbours 5 O at 2.32–3.02 Å
Na ×1 at 0.9817 0.3271 0.7837; neighbours 6 O at 2.24–2.92 Å
Al ×1 at 0.0503 0.1389 0.4130; neighbours 5 O at 1.77–1.91 Å
Al ×1 at 0.8485 0.4412 0.4204; neighbours 5 O at 1.73–2.02 Å
Al ×1 at 0.8452 0.8669 0.5710; neighbours 4 O at 1.69–1.85 Å
Al ×1 at 0.6109 0.5764 0.2421; neighbours 4 O at 1.77–2.11 Å
Si ×1 at 0.3202 0.9446 0.2227; neighbours 3 O at 1.59–1.66 Å, 1 Si at 2.33 Å
Si ×1 at 0.4160 0.4852 0.8471; neighbours 5 O at 1.68–1.83 Å
Si ×1 at 0.6461 0.1679 0.2169; neighbours 1 H at 1.46 Å, 3 O at 1.61–1.64 Å
Si ×1 at 0.7155 0.7187 0.9837; neighbours 4 O at 1.59–1.65 Å
Si ×1 at 0.4164 0.7562 0.3517; neighbours 1 H at 1.48 Å, 1 O at 1.68 Å, 1 Si at 2.33 Å
Si ×1 at 0.9360 0.9989 0.9030; neighbours 4 O at 1.60–1.67 Å
H ×1 at 0.6192 0.0718 0.0499; neighbours 1 Si at 1.46 Å
H ×1 at 0.2078 0.6436 0.9014; neighbours 1 O at 0.97 Å
H ×1 at 0.3293 0.4095 0.0440; neighbours 1 O at 0.96 Å
H ×1 at 0.8046 0.5019 0.6756; neighbours 1 O at 0.96 Å
H ×1 at 0.5582 0.8938 0.4591; neighbours 1 Si at 1.48 Å, 1 Na at 2.46 Å
H ×1 at 0.0919 0.2074 0.1364; neighbours 1 O at 0.99 Å
H ×1 at 0.2135 0.6199 0.4461; neighbours 1 O at 1.00 Å
H ×1 at 0.3772 0.8381 0.9849; neighbours 1 O at 0.97 Å
O ×1 at 0.7283 0.6994 0.1544; neighbours 1 Si at 1.59 Å, 1 Al at 1.77 Å, 1 Na at 2.29 Å
O ×1 at 0.0781 0.1600 0.0200; neighbours 1 H at 0.99 Å, 1 Si at 1.61 Å, 1 Na at 2.92 Å
O ×1 at 0.4398 0.4402 0.0231; neighbours 1 H at 0.96 Å, 1 Si at 1.73 Å, 1 Al at 2.11 Å
O ×1 at 0.0549 0.4681 0.3782; neighbours 1 O at 1.48 Å, 1 Al at 1.77 Å, 1 Na at 2.67 Å
O ×1 at 0.8407 0.8858 0.9920; neighbours 2 Si at 1.60–1.63 Å
O ×1 at 0.1363 0.3130 0.3403; neighbours 1 O at 1.48 Å, 1 Al at 1.88 Å
O ×1 at 0.4875 0.1030 0.2852; neighbours 2 Si at 1.62–1.66 Å, 1 Na at 2.53 Å
O ×1 at 0.9553 0.9811 0.4825; neighbours 2 Al at 1.69–1.77 Å, 2 Na at 2.28–2.60 Å
O ×1 at 0.8158 0.4040 0.5912; neighbours 1 H at 0.96 Å, 1 Al at 1.73 Å, 2 Na at 2.28 Å
O ×1 at 0.7990 0.1050 0.8236; neighbours 1 O at 1.49 Å, 1 Si at 1.67 Å, 2 Na at 2.39–2.89 Å
O ×1 at 0.8323 0.1855 0.3296; neighbours 1 Si at 1.61 Å, 2 Al at 1.90–2.02 Å
O ×1 at 0.1524 0.9995 0.2789; neighbours 1 Si at 1.59 Å, 1 Al at 1.80 Å, 1 Na at 2.36 Å
O ×1 at 0.2805 0.7361 0.4676; neighbours 1 H at 1.00 Å, 1 Si at 1.68 Å, 2 Na at 2.35–2.46 Å
O ×1 at 0.6561 0.3740 0.2497; neighbours 1 Si at 1.64 Å, 2 Al at 1.77–1.88 Å
O ×1 at 0.2805 0.8778 0.0278; neighbours 1 H at 0.97 Å, 1 Si at 1.65 Å
O ×1 at 0.1831 0.2202 0.6264; neighbours 1 O at 1.48 Å, 1 Al at 1.91 Å, 2 Na at 2.35–2.42 Å
O ×1 at 0.6917 0.9819 0.6717; neighbours 1 O at 1.49 Å, 1 Al at 1.85 Å, 1 Na at 2.39 Å
O ×1 at 0.5131 0.6924 0.8947; neighbours 2 Si at 1.63–1.70 Å
O ×1 at 0.9899 0.8780 0.7521; neighbours 1 Si at 1.60 Å, 1 Al at 1.80 Å, 1 Na at 2.32 Å
O ×1 at 0.7779 0.5510 0.8711; neighbours 1 O at 1.48 Å, 1 Si at 1.65 Å, 1 Na at 2.64 Å
O ×1 at 0.7922 0.6532 0.4375; neighbours 3 Al at 1.78–1.96 Å, 1 Na at 2.49 Å
O ×1 at 0.3590 0.3203 0.6742; neighbours 1 O at 1.48 Å, 1 Si at 1.70 Å, 2 Na at 2.34–3.02 Å
O ×1 at 0.6239 0.4179 0.8288; neighbours 1 O at 1.48 Å, 1 Si at 1.83 Å, 1 Na at 2.35 Å
O ×1 at 0.2145 0.5280 0.8419; neighbours 1 H at 0.97 Å, 1 Si at 1.68 Å, 1 Na at 2.24 Å
Volume 279.7 Å³ per formula unit, formation energy -4389 kJ/mol

---

# Reactions of MoO3 with oxides of the lanthanides (±30 kJ/mol)

element	reaction	reaction energy per formula unit formed (kJ/mol)
La	La2O3 + 3 MoO3 ⟶ La2Mo3O12	-296
Ce	Ce2O3 + 3 MoO3 ⟶ Ce2Mo3O12	-267
Pr	Pr2O3 + 3 MoO3 ⟶ Pr2Mo3O12	-252
Nd	Nd2O3 + 3 MoO3 ⟶ Nd2Mo3O12	-252
Sm	Sm2O3 + 3 MoO3 ⟶ Sm2Mo3O12	-237
Eu	Eu2O3 + 3 MoO3 ⟶ Eu2Mo3O12	-212
Gd	Gd2O3 + 3 MoO3 ⟶ Gd2Mo3O12	-222
Tb	Tb2O3 + 3 MoO3 ⟶ Tb2Mo3O12	-171
Dy	Dy2O3 + 3 MoO3 ⟶ Dy2Mo3O12	-212
Ho	Ho2O3 + 3 MoO3 ⟶ Ho2Mo3O12	-168
Lu	Lu2O3 + 3 MoO3 ⟶ Lu2Mo3O12	-104

---

# Relaxed crystal structures (±0.03 eV/atom)

### CoPO4
Space group Pca2_1 (No. 29), 48 atoms in the conventional cell
Cell: a = 10.080 Å, b = 5.156 Å, c = 13.359 Å
Co ×4 at 0.5363 0.3861 0.5012; neighbours 4 O at 1.83 Å
Co ×4 at 0.7105 0.0212 0.7497; neighbours 4 O at 1.83–1.84 Å
P ×4 at 0.5412 0.8860 0.3757; neighbours 4 O at 1.53 Å
P ×4 at 0.7149 0.5183 0.1282; neighbours 4 O at 1.53 Å
O ×4 at 0.4969 0.3971 0.8955; neighbours 1 P at 1.53 Å, 1 Co at 1.83 Å
O ×4 at 0.4948 0.9540 0.9688; neighbours 1 P at 1.53 Å, 1 Co at 1.83 Å
O ×4 at 0.5328 0.0201 0.7824; neighbours 1 P at 1.53 Å, 1 Co at 1.84 Å
O ×4 at 0.5653 0.5106 0.1082; neighbours 1 P at 1.53 Å, 1 Co at 1.84 Å
O ×4 at 0.6908 0.9079 0.3569; neighbours 1 P at 1.53 Å, 1 Co at 1.84 Å
O ×4 at 0.7562 0.3586 0.7224; neighbours 1 P at 1.53 Å, 1 Co at 1.84 Å
O ×4 at 0.7128 0.4116 0.5363; neighbours 1 P at 1.53 Å, 1 Co at 1.84 Å
O ×4 at 0.7584 0.7995 0.1456; neighbours 1 P at 1.53 Å, 1 Co at 1.83 Å
Volume 86.8 Å³ per formula unit, formation energy -1.883 eV/atom

---

### Ca6Si3O13
Space group P-1 (No. 2), 44 atoms in the conventional cell
Cell: a = 6.790 Å, b = 6.938 Å, c = 12.799 Å, α = 90.71 °, β = 97.90 °, γ = 97.90 °
Ca ×2 at 0.9170 0.8079 0.8945; neighbours 7 O at 2.29–2.78 Å
Ca ×2 at 0.8137 0.8045 0.5114; neighbours 6 O at 2.30–2.47 Å
Ca ×2 at 0.6869 0.8127 0.1229; neighbours 6 O at 2.26–2.52 Å
Ca ×2 at 0.4479 0.9613 0.6808; neighbours 7 O at 2.29–2.70 Å
Ca ×2 at 0.1041 0.5381 0.7075; neighbours 6 O at 2.29–2.56 Å
Ca ×2 at 0.4098 0.5394 0.2949; neighbours 8 O at 2.26–2.91 Å
Si ×2 at 0.3828 0.7069 0.9010; neighbours 4 O at 1.60–1.65 Å
Si ×2 at 0.1885 0.7166 0.1143; neighbours 4 O at 1.62–1.65 Å
Si ×2 at 0.2897 0.6980 0.4921; neighbours 4 O at 1.62–1.64 Å
O ×2 at 0.3789 0.5073 0.8337; neighbours 1 Si at 1.62 Å, 3 Ca at 2.29–2.37 Å
O ×2 at 0.6057 0.8059 0.9454; neighbours 1 Si at 1.60 Å, 2 Ca at 2.26–2.29 Å
O ×2 at 0.3857 0.8181 0.1916; neighbours 1 Si at 1.62 Å, 3 Ca at 2.29–2.37 Å
O ×2 at 0.2526 0.8437 0.8214; neighbours 1 Si at 1.65 Å, 4 Ca at 2.44–2.56 Å
O ×2 at 0.0128 0.8515 0.0876; neighbours 1 Si at 1.62 Å, 3 Ca at 2.30–2.47 Å
O ×2 at 0.7696 0.8307 0.6994; neighbours 4 Ca at 2.46–2.69 Å
O ×2 at 0.1559 0.8656 0.5161; neighbours 1 Si at 1.62 Å, 3 Ca at 2.30–2.70 Å
O ×2 at 0.7969 0.7858 0.3176; neighbours 5 Ca at 2.46–2.91 Å
O ×2 at 0.4787 0.7862 0.4328; neighbours 1 Si at 1.63 Å, 3 Ca at 2.34–2.40 Å
O ×2 at 0.2487 0.6608 0.9984; neighbours 2 Si at 1.65 Å, 1 Ca at 2.78 Å
O ×2 at 0.3697 0.6302 0.6107; neighbours 1 Si at 1.64 Å, 3 Ca at 2.26–2.42 Å
O ×2 at 0.1724 0.5112 0.4194; neighbours 1 Si at 1.63 Å, 3 Ca at 2.29–2.41 Å
O ×2 at 0.8835 0.4855 0.8294; neighbours 1 Si at 1.63 Å, 3 Ca at 2.31–2.36 Å
Volume 295.6 Å³ per formula unit, formation energy -3.174 eV/atom

---

### NiSi4O10
Space group P4/ncc (No. 130), 60 atoms in the conventional cell, origin choice 2
Cell: a = 7.181 Å, c = 15.013 Å
Si ×16 at 0.4269 0.0040 0.6462; neighbours 4 O at 1.61–1.63 Å
Ni ×4 at 0.7500 0.7500 0.5821; neighbours 4 O at 1.76 Å
O ×16 at 0.5208 0.8362 0.5889; neighbours 1 Si at 1.63 Å, 1 Ni at 1.76 Å
O ×16 at 0.4968 0.7915 0.3767; neighbours 2 Si at 1.61 Å
O ×8 at 0.9617 0.4617 0.2500; neighbours 2 Si at 1.61 Å
Volume 193.5 Å³ per formula unit, formation energy -2.458 eV/atom